Polymorphs of Sb2P3O12 (calculated, machine-learned potential, ±7 meV/atom)

A) R-3, 224.9 Å³ per formula unit, energy above the lowest 3 meV/atom; a = 8.294 Å, c = 22.655 Å
   Sb: 6 O at 1.94–2.15 Å
   P: 4 O at 1.51–1.55 Å
   O: 1 P at 1.51–1.55 Å, 1 Sb at 1.94–2.15 Å
B) P2_1/c, 213.5 Å³ per formula unit, energy above the lowest 0 meV/atom; a = 8.452 Å, b = 8.669 Å, c = 14.072 Å, β = 124.1 °
   Sb: 6 O at 1.92–2.30 Å
   P: 4 O at 1.51–1.55 Å
   O: 1 P at 1.51–1.55 Å, 1 Sb at 1.92–2.30 Å